Crystal structures (computed, machine-learned potential, ±0.05 eV per atom)

KMg14Co
Space group Amm2 (No. 38), 32 atoms in the conventional cell
Cell: a = 10.328 Å, b = 6.354 Å, c = 11.317 Å
K ×2 at 0.5000 0.0000 0.8109; neighbours 2 Co at 3.22 Å, 14 Mg at 3.22–4.17 Å
Mg ×2 at 0.0000 0.5000 0.8329; neighbours 12 Mg at 3.15–3.37 Å
Mg ×2 at 0.0000 0.0000 0.8368; neighbours 12 Mg at 3.09–3.30 Å
Mg ×4 at 0.5000 0.2421 0.5607; neighbours 1 Co at 2.76 Å, 8 Mg at 3.04–3.38 Å, 2 K at 3.22–3.27 Å
Mg ×4 at 0.0000 0.2574 0.5838; neighbours 12 Mg at 3.04–3.46 Å
Mg ×8 at 0.7508 0.7415 0.9202; neighbours 10 Mg at 3.04–3.40 Å, 1 Co at 3.09 Å, 1 K at 3.31 Å
Mg ×4 at 0.7193 0.5000 0.6815; neighbours 1 Co at 3.02 Å, 11 Mg at 3.11–3.46 Å, 2 K at 4.17 Å
Mg ×4 at 0.7681 0.0000 0.6638; neighbours 11 Mg at 3.04–3.38 Å, 1 K at 3.23 Å
Co ×2 at 0.5000 0.5000 0.8582; neighbours 8 Mg at 2.76–3.09 Å, 2 K at 3.22 Å
Volume 371.3 Å³ per formula unit, formation energy 2.73 eV per formula unit

K8MgCo2Mo8O30
Space group P1 (No. 1), 49 atoms in the conventional cell
Cell: a = 8.476 Å, b = 9.860 Å, c = 9.959 Å, α = 62.66 °, β = 89.39 °, γ = 88.51 °
K ×1 at 0.1479 0.0961 0.5946; neighbours 9 O at 2.58–3.54 Å
K ×1 at 0.1319 0.5732 0.3172; neighbours 8 O at 2.53–3.24 Å
K ×1 at 0.8844 0.3793 0.6997; neighbours 9 O at 2.58–3.44 Å
K ×1 at 0.9799 0.9826 0.0279; neighbours 6 O at 2.68–3.06 Å
K ×1 at 0.8407 0.8826 0.4452; neighbours 8 O at 2.55–3.46 Å
K ×1 at 0.8462 0.6935 0.8910; neighbours 7 O at 2.67–2.84 Å
K ×1 at 0.1390 0.3085 0.0862; neighbours 9 O at 2.55–3.36 Å
K ×1 at 0.6324 0.9734 0.0307; neighbours 9 O at 2.55–3.52 Å
Mg ×1 at 0.3128 0.0468 0.9534; neighbours 5 O at 1.93–2.27 Å
Co ×1 at 0.4606 0.3271 0.3413; neighbours 6 O at 1.94–2.23 Å
Co ×1 at 0.5061 0.6760 0.6672; neighbours 6 O at 2.02–2.20 Å
Mo ×1 at 0.3706 0.9853 0.3207; neighbours 4 O at 1.73–1.81 Å
Mo ×1 at 0.6268 0.0323 0.6741; neighbours 4 O at 1.78–1.90 Å
Mo ×1 at 0.3817 0.3216 0.6879; neighbours 6 O at 1.74–2.70 Å
Mo ×1 at 0.1454 0.6521 0.6676; neighbours 6 O at 1.74–2.38 Å
Mo ×1 at 0.6375 0.6498 0.3420; neighbours 4 O at 1.74–1.80 Å
Mo ×1 at 0.8315 0.3180 0.3264; neighbours 6 O at 1.74–2.29 Å
Mo ×1 at 0.3691 0.6904 0.9909; neighbours 4 O at 1.72–1.80 Å
Mo ×1 at 0.6221 0.3205 0.9995; neighbours 4 O at 1.75–1.80 Å
O ×1 at 0.6454 0.4673 0.3418; neighbours 2 Mo at 1.80–2.18 Å, 1 Co at 2.12 Å
O ×1 at 0.3335 0.6847 0.8175; neighbours 2 Mo at 1.78–2.32 Å, 1 Co at 2.11 Å
O ×1 at 0.4582 0.7392 0.2624; neighbours 1 Mo at 1.74 Å, 2 K at 2.84–3.16 Å
O ×1 at 0.3317 0.5078 0.1432; neighbours 1 Mo at 1.78 Å, 1 Co at 2.23 Å, 2 K at 2.68–2.84 Å
O ×1 at 0.9201 0.1621 0.3150; neighbours 1 Mo at 1.74 Å, 3 K at 2.55–3.21 Å
O ×1 at 0.3247 0.1523 0.3395; neighbours 1 Mo at 1.77 Å, 1 Co at 2.11 Å, 2 K at 2.76 Å
O ×1 at 0.5864 0.3232 0.7002; neighbours 1 Mo at 1.74 Å, 2 K at 2.60–3.52 Å
O ×1 at 0.3365 0.3481 0.4956; neighbours 1 Mo at 1.85 Å, 1 Co at 1.94 Å, 2 K at 2.71–2.76 Å
O ×1 at 0.0507 0.5165 0.8273; neighbours 1 Mo at 1.74 Å, 3 K at 2.55–2.70 Å
O ×1 at 0.6229 0.8565 0.6582; neighbours 1 Mo at 1.81 Å, 1 Co at 2.02 Å, 2 K at 2.72–2.84 Å
O ×1 at 0.6235 0.3242 0.1781; neighbours 2 Mo at 1.80–2.29 Å, 1 Co at 2.13 Å
O ×1 at 0.3309 0.8252 0.4987; neighbours 2 Mo at 1.79–2.38 Å, 1 Co at 2.20 Å, 1 K at 3.54 Å
O ×1 at 0.5702 0.9922 0.2813; neighbours 1 Mo at 1.73 Å, 2 K at 2.63–2.72 Å
O ×1 at 0.5639 0.7361 0.9922; neighbours 1 Mo at 1.72 Å, 2 K at 2.62–2.68 Å
O ×1 at 0.9349 0.3245 0.4733; neighbours 1 Mo at 1.74 Å, 3 K at 2.58–2.81 Å
O ×1 at 0.0651 0.8225 0.6598; neighbours 1 Mo at 1.76 Å, 3 K at 2.58–2.78 Å
O ×1 at 0.2003 0.2207 0.8010; neighbours 1 Mo at 1.91 Å, 1 Mg at 1.93 Å, 4 K at 2.88–3.36 Å
O ×1 at 0.4483 0.0666 0.7724; neighbours 2 Mo at 1.90–2.31 Å, 1 Mg at 2.06 Å, 2 K at 2.78–3.05 Å
O ×1 at 0.0422 0.6423 0.5218; neighbours 1 Mo at 1.74 Å, 3 K at 2.53–2.75 Å
O ×1 at 0.7971 0.7597 0.2355; neighbours 1 Mo at 1.77 Å, 4 K at 2.55–3.24 Å
O ×1 at 0.2480 0.0020 0.1658; neighbours 1 Mo at 1.81 Å, 1 Mg at 2.03 Å, 2 K at 2.72–2.88 Å
O ×1 at 0.3360 0.5286 0.6670; neighbours 2 Mo at 1.98–2.00 Å, 1 Co at 2.07 Å
O ×1 at 0.6316 0.5102 0.8561; neighbours 1 Mo at 1.76 Å, 1 Co at 2.11 Å, 2 K at 2.73–3.21 Å
O ×1 at 0.6421 0.1786 0.4744; neighbours 2 Mo at 1.85–2.20 Å, 1 Co at 2.10 Å, 1 K at 3.46 Å
O ×1 at 0.4524 0.2259 0.9817; neighbours 2 Mo at 1.79–2.70 Å, 1 Mg at 2.27 Å, 2 K at 2.73–3.07 Å
O ×1 at 0.6548 0.6394 0.5233; neighbours 1 Mo at 1.77 Å, 1 Co at 2.05 Å, 2 K at 2.70–3.02 Å
O ×1 at 0.2388 0.8347 0.9976; neighbours 1 Mo at 1.80 Å, 1 Mg at 2.04 Å, 2 K at 2.69–3.18 Å
O ×1 at 0.7904 0.0088 0.7941; neighbours 1 Mo at 1.78 Å, 5 K at 2.58–3.51 Å
O ×1 at 0.9102 0.4717 0.1681; neighbours 1 Mo at 1.75 Å, 3 K at 2.67–2.87 Å
O ×1 at 0.7923 0.2193 0.9936; neighbours 1 Mo at 1.75 Å, 4 K at 2.68–3.35 Å
Volume 739.1 Å³ per formula unit, formation energy −100.43 eV per formula unit